Relaxed crystal structure (calculated, from a machine-learned potential, ±0.03 eV/atom)

### Li4Fe3Ti2O10
Space group P-1 (No. 2), 38 atoms in the conventional cell
Cell: a = 6.496 Å, b = 7.779 Å, c = 7.824 Å, α = 95.97 °, β = 114.13 °, γ = 90.71 °
Li ×2 at 0.8121 0.0951 0.4036; neighbours 6 O at 2.07–2.20 Å
Li ×2 at 0.1009 0.2020 0.7845; neighbours 6 O at 2.04–2.36 Å
Li ×2 at 0.2512 0.2574 0.4855; neighbours 6 O at 1.97–2.40 Å
Li ×2 at 0.3182 0.5840 0.4021; neighbours 6 O at 2.02–2.27 Å
Ti ×2 at 0.3502 0.9498 0.3092; neighbours 6 O at 1.86–2.08 Å, 1 Ti at 2.84 Å
Ti ×2 at 0.8314 0.4434 0.3121; neighbours 6 O at 1.83–2.08 Å, 1 Ti at 2.89 Å
Fe ×2 at 0.9749 0.1579 0.1077; neighbours 6 O at 1.92–2.11 Å
Fe ×1 at 0.5000 0.0000 0.0000; neighbours 6 O at 1.99–2.08 Å
Fe ×1 at 0.0000 0.5000 0.0000; neighbours 6 O at 2.02–2.08 Å
Fe ×2 at 0.4575 0.6428 0.1008; neighbours 6 O at 2.03–2.15 Å
O ×2 at 0.7736 0.9440 0.9446; neighbours 3 Fe at 1.99–2.06 Å, 1 Ti at 2.08 Å, 1 Li at 2.36 Å
O ×2 at 0.9123 0.9723 0.6644; neighbours 1 Ti at 1.90 Å, 1 Fe at 2.02 Å, 4 Li at 2.05–2.20 Å
O ×2 at 0.3974 0.1144 0.7658; neighbours 2 Fe at 1.99–2.07 Å, 1 Ti at 2.01 Å, 3 Li at 2.07–2.40 Å
O ×2 at 0.5327 0.1531 0.4686; neighbours 2 Ti at 1.86–1.95 Å, 3 Li at 2.06–2.21 Å
O ×2 at 0.9028 0.6157 0.7620; neighbours 2 Fe at 1.92–2.02 Å, 2 Li at 2.04–2.14 Å, 1 Ti at 2.08 Å
O ×2 at 0.6911 0.2265 0.1473; neighbours 1 Ti at 1.97 Å, 3 Fe at 2.06–2.15 Å, 1 Li at 2.20 Å
O ×2 at 0.0295 0.6572 0.4627; neighbours 2 Ti at 1.88–2.03 Å, 4 Li at 2.12–2.19 Å
O ×2 at 0.1760 0.7323 0.1475; neighbours 1 Ti at 2.02 Å, 3 Fe at 2.08–2.12 Å, 2 Li at 2.13–2.27 Å
O ×2 at 0.2584 0.4354 0.9253; neighbours 3 Fe at 2.03–2.05 Å, 1 Ti at 2.04 Å, 1 Li at 2.04 Å
O ×2 at 0.4116 0.4674 0.6555; neighbours 1 Ti at 1.83 Å, 3 Li at 1.97–2.13 Å, 1 Fe at 2.03 Å
Volume 179.1 Å³ per formula unit, formation energy -2.384 eV/atom